## Crystal structures (calculated, from a machine-learned potential, ±1.2 kcal/mol per atom)

Nb3Au2
Space group P4_132 (No. 213), 20 atoms in the conventional cell
Cell: a = 7.031 Å
Nb ×12 at 0.8083 0.9417 0.3750; neighbours 6 Au at 2.82–2.96 Å, 8 Nb at 2.88–3.70 Å
Au ×8 at 0.1981 0.8019 0.3019; neighbours 3 Au at 2.69 Å, 9 Nb at 2.82–2.96 Å
Volume 86.9 Å³ per formula unit, formation energy -9 kcal/mol

---

Nb3Au
Space group Cmmm (No. 65), 8 atoms in the conventional cell
Cell: a = 3.446 Å, b = 4.379 Å, c = 9.235 Å
Nb ×4 at 0.0000 0.0000 0.7530; neighbours 10 Nb at 2.79–3.45 Å, 4 Au at 2.86–3.16 Å
Nb ×2 at 0.0000 0.5000 0.5000; neighbours 14 Nb at 2.79–3.45 Å
Au ×2 at 0.5000 0.0000 0.0000; neighbours 4 Au at 2.79 Å, 8 Nb at 2.86–3.16 Å
Volume 69.7 Å³ per formula unit, formation energy -9 kcal/mol

---

Nb3Au2
Space group I4/mmm (No. 139), 10 atoms in the conventional cell
Cell: a = 3.374 Å, c = 15.190 Å
Nb ×2 at 0.5000 0.5000 0.5000; neighbours 12 Nb at 2.84–3.37 Å, 2 Au at 3.05 Å
Nb ×4 at 0.5000 0.5000 0.8984; neighbours 5 Au at 2.82–3.01 Å, 9 Nb at 2.84–3.37 Å
Au ×4 at 0.5000 0.5000 0.7005; neighbours 6 Nb at 2.82–3.05 Å, 8 Au at 2.82–3.37 Å
Volume 86.4 Å³ per formula unit, formation energy -22 kcal/mol

---

Nb3AuZn
Space group P2_13 (No. 198), 20 atoms in the conventional cell
Cell: a = 6.943 Å
Nb ×12 at 0.2930 0.4510 0.8780; neighbours 3 Zn at 2.79–2.98 Å, 3 Au at 2.86–2.92 Å, 8 Nb at 2.90–3.59 Å
Zn ×4 at 0.0636 0.9364 0.4364; neighbours 3 Au at 2.60 Å, 9 Nb at 2.79–2.98 Å
Au ×4 at 0.6851 0.3149 0.8149; neighbours 3 Zn at 2.60 Å, 9 Nb at 2.86–2.92 Å
Volume 83.7 Å³ per formula unit, formation energy -13 kcal/mol

---

Nd3Au
Space group P6_3/m (No. 176), 8 atoms in the conventional cell
Cell: a = 7.062 Å, c = 5.250 Å
Nd ×6 at 0.3531 0.0947 0.7500; neighbours 4 Au at 2.96–4.11 Å, 10 Nd at 3.45–3.97 Å
Au ×2 at 0.6667 0.3333 0.2500; neighbours 12 Nd at 2.96–4.11 Å
Volume 113.4 Å³ per formula unit, formation energy -33 kcal/mol

---

NdAu
Space group Cmcm (No. 63), 8 atoms in the conventional cell
Cell: a = 3.835 Å, b = 11.166 Å, c = 4.683 Å
Nd ×4 at 0.0000 0.6390 0.7500; neighbours 7 Au at 3.09–3.14 Å, 10 Nd at 3.83–4.68 Å
Au ×4 at 0.0000 0.9159 0.7500; neighbours 2 Au at 3.00 Å, 7 Nd at 3.09–3.14 Å
Volume 50.1 Å³ per formula unit, formation energy -36 kcal/mol